# Crystal structure (calculated, ±0.05 eV/atom)

### Ba5Sb4
Space group Cmce (No. 64), 36 atoms in the conventional cell
Cell: a = 17.711 Å, b = 8.989 Å, c = 9.028 Å
Ba ×4 at 0.5000 0.5000 0.5000; neighbours 6 Sb at 3.51–3.63 Å, 8 Ba at 4.22–4.26 Å
Ba ×16 at 0.3538 0.1689 0.6650; neighbours 6 Sb at 3.45–3.81 Å, 10 Ba at 3.99–5.18 Å
Sb ×8 at 0.0000 0.3862 0.6137; neighbours 1 Sb at 2.90 Å, 8 Ba at 3.62–3.81 Å
Sb ×8 at 0.3016 0.0000 0.0000; neighbours 7 Ba at 3.45–3.51 Å
Volume 359.3 Å³ per formula unit, formation energy -1.267 eV/atom


# Crystal structures

### BaSb2
Space group C2/m (No. 12), 6 atoms in the conventional cell
Cell: a = 8.807 Å, b = 5.075 Å, c = 4.715 Å, β = 90.20 °
Ba ×2; neighbours 12 Sb at 3.62–3.93 Å, 8 Ba at 4.72–5.08 Å
Sb ×4; neighbours 3 Sb at 2.96 Å, 6 Ba at 3.62–3.93 Å
Volume 105.4 Å³ per formula unit, formation energy -0.745 eV/atom

### Ba3Sb
Space group Pm-3m (No. 221), 4 atoms in the conventional cell
Cell: a = 5.412 Å
Ba ×3; neighbours 8 Ba at 3.83 Å, 4 Sb at 3.83 Å
Sb ×1; neighbours 12 Ba at 3.83 Å
Volume 158.5 Å³ per formula unit, formation energy -0.604 eV/atom